# Crystal structures of TbEu2SbO6 (calculated, ±6 kJ/mol)

a) Fm-3m, 142.9 Å³ per formula unit, relative energy 32.9 kJ/mol; a = 8.298 Å
   Tb (0.000, 0.000, 0.000): 6 O at 2.19 Å
   Eu (0.250, 0.750, 0.250): 12 O at 2.94 Å
   Sb (0.000, 0.000, 0.500): 6 O at 1.96 Å
   O (0.736, 0.000, 0.000): 1 Sb at 1.96 Å, 1 Tb at 2.19 Å, 4 Eu at 2.94 Å

b) Pn-3, 141.1 Å³ per formula unit, relative energy 0.0 kJ/mol; a = 8.263 Å; origin choice 2
   Tb (0.000, 0.000, 0.000): 6 O at 2.23 Å
   Eu (0.250, 0.250, 0.250): 12 O at 2.92 Å
   Eu (0.750, 0.750, 0.250): 12 O at 2.55–3.30 Å
   Sb (0.500, 0.500, 0.500): 6 O at 1.97 Å
   O (0.971, 0.034, 0.266): 1 Sb at 1.97 Å, 1 Tb at 2.23 Å, 4 Eu at 2.55–3.30 Å


# Crystal structures of TbFe3B4O12 (±3 kcal/mol)

1) P3_121, 196.2 Å³ per formula unit, relative energy 0.0 kcal/mol; a = 9.506 Å, c = 7.523 Å
   Tb: 10 O at 2.32–3.15 Å
   Fe: 6 O at 1.96–2.06 Å
   B: 3 O at 1.36–1.38 Å
   O: 1 B at 1.36–1.38 Å, 1 to 2 Fe at 1.96–2.06 Å, 0 to 2 Tb at 2.32–3.15 Å

2) R32, 197.1 Å³ per formula unit, relative energy 0.3 kcal/mol; a = 9.526 Å, c = 7.526 Å
   Tb: 12 O at 2.34–3.15 Å
   Fe: 6 O at 1.97–2.03 Å
   B: 3 O at 1.37 Å
   O: 1 B at 1.37 Å, 1 to 2 Fe at 1.97–2.03 Å, 0 to 2 Tb at 2.34–3.15 Å


# Crystal structures of TbFeAl (±1.9 kJ/mol)

A) Amm2, 54.6 Å³ per formula unit, energy above the lowest 0.0 kJ/mol; a = 8.608 Å, b = 5.404 Å, c = 9.396 Å
   Tb (0.185, 0.500, 0.167): 7 Fe at 3.11–3.19 Å, 5 Al at 3.14 Å, 4 Tb at 3.19–3.30 Å
   Tb (0.302, 0.000, 0.337): 5 Fe at 3.04–3.26 Å, 7 Al at 3.07–3.22 Å, 4 Tb at 3.26–3.42 Å
   Al (0.000, 0.000, 0.163): 6 Fe at 2.61–2.78 Å, 6 Tb at 3.07–3.14 Å
   Al (0.500, 0.245, 0.083): 4 Al at 2.65–2.76 Å, 2 Fe at 2.73 Å, 6 Tb at 3.14–3.22 Å
   Al (0.500, 0.500, 0.336): 4 Al at 2.67–2.75 Å, 2 Fe at 2.68 Å, 6 Tb at 3.14–3.20 Å
   Fe (0.240, 0.500, 0.494): 2 Fe at 2.55 Å, 4 Al at 2.61–2.73 Å, 6 Tb at 3.11–3.26 Å
   Fe (0.000, 0.257, 0.420): 4 Fe at 2.55–2.78 Å, 2 Al at 2.64–2.78 Å, 6 Tb at 3.04–3.15 Å
B) Amm2, 54.4 Å³ per formula unit, energy above the lowest 0.8 kJ/mol; a = 8.746 Å, b = 5.398 Å, c = 9.219 Å
   Tb (0.305, 0.000, 0.334): 5 Fe at 3.04–3.19 Å, 7 Al at 3.14–3.19 Å, 4 Tb at 3.28–3.41 Å
   Tb (0.177, 0.000, 0.669): 5 Al at 3.06–3.21 Å, 7 Fe at 3.07–3.21 Å, 4 Tb at 3.09–3.30 Å
   Al (0.238, 0.000, 0.996): 4 Fe at 2.62–2.73 Å, 2 Al at 2.80 Å, 6 Tb at 3.06–3.18 Å
   Al (0.500, 0.246, 0.588): 2 Fe at 2.63–2.71 Å, 4 Al at 2.66–2.80 Å, 6 Tb at 3.15–3.21 Å
   Fe (0.500, 0.000, 0.835): 6 Al at 2.63–2.73 Å, 6 Tb at 3.19–3.21 Å
   Fe (0.000, 0.763, 0.412): 4 Fe at 2.56–2.84 Å, 2 Al at 2.63 Å, 6 Tb at 3.04–3.11 Å
   Fe (0.000, 0.000, 0.169): 4 Fe at 2.57–2.77 Å, 2 Al at 2.62 Å, 6 Tb at 3.07–3.11 Å


# Crystal structures of TbFeSi2 (±7 meV/atom)

a) P2_1/m, 65.1 Å³ per formula unit, relative energy 0 meV/atom
   Tb: 10 Si at 2.89–3.45 Å, 5 Fe at 3.06–3.43 Å, 6 Tb at 3.74–4.27 Å
   Fe: 5 Si at 2.24–2.33 Å, 2 Fe at 2.95 Å, 5 Tb at 3.06–3.43 Å
   Si: 1 Fe at 2.28 Å, 2 Si at 2.47 Å, 6 Tb at 3.00–3.21 Å
   Si: 4 Fe at 2.24–2.33 Å, 2 Si at 2.47 Å, 4 Tb at 2.89–3.45 Å
b) Cmcm, 65.2 Å³ per formula unit, relative energy 31 meV/atom
   Tb: 11 Si at 3.04–3.46 Å, 4 Fe at 3.08–3.11 Å, 6 Tb at 3.97–4.05 Å
   Fe: 4 Si at 2.25–2.28 Å, 4 Fe at 2.81 Å, 4 Tb at 3.08–3.11 Å
   Si: 3 Si at 2.33–2.43 Å, 6 Tb at 3.04–3.10 Å
   Si: 4 Fe at 2.25–2.28 Å, 1 Si at 2.43 Å, 5 Tb at 3.09–3.46 Å


# Crystal structures of TbGaO3

A) R-3c, 54.6 Å³ per formula unit, energy above the lowest 50 meV/atom; a = 5.422 Å, c = 12.870 Å
   Tb (0.333, 0.667, 0.917): 12 O at 2.24–3.18 Å
   Ga (0.000, 0.000, 0.000): 6 O at 1.96 Å
   O (0.667, 0.746, 0.083): 2 Ga at 1.96 Å, 4 Tb at 2.24–3.18 Å
B) Pnma, 54.9 Å³ per formula unit, energy above the lowest 0 meV/atom; a = 5.516 Å, b = 7.541 Å, c = 5.278 Å
   Tb (0.063, 0.250, 0.016): 9 O at 2.26–3.12 Å
   Ga (0.500, 0.000, 0.000): 6 O at 1.96–2.00 Å
   O (0.532, 0.750, 0.100): 2 Ga at 1.96 Å, 3 Tb at 2.26–3.12 Å
   O (0.801, 0.052, 0.197): 2 Ga at 1.98–2.00 Å, 3 Tb at 2.29–2.65 Å


# Crystal structures of TbHo3 (±3 kJ/mol)

a) I4/mmm, 121.2 Å³ per formula unit, energy above the lowest 0.0 kJ/mol
   Tb: 12 Ho at 3.50 Å
   Ho: 8 Ho at 3.50 Å, 4 Tb at 3.50 Å
   Ho: 4 Tb at 3.50 Å, 8 Ho at 3.50 Å
b) Pm-3m, 121.2 Å³ per formula unit, energy above the lowest 0.0 kJ/mol
   Tb: 12 Ho at 3.50 Å
   Ho: 4 Tb at 3.50 Å, 8 Ho at 3.50 Å